## Crystal structures (calculated, ±0.05 eV/atom)

### Sn2SO5
Space group P-42_1c (No. 114), 64 atoms in the conventional cell
Cell: a = 10.808 Å, c = 8.902 Å
Sn ×8 at 0.5191 0.2079 0.7427
Sn ×8 at 0.6625 0.5082 0.6358
S ×8 at 0.7977 0.2095 0.5064
O ×8 at 0.8154 0.1703 0.3464
O ×8 at 0.9039 0.1662 0.5957
O ×8 at 0.6821 0.1533 0.5599
O ×8 at 0.2087 0.6549 0.5091
O ×8 at 0.1275 0.9818 0.1117
Volume 130.0 Å³ per formula unit, formation energy -1.552 eV/atom

---

### TaCo3
Space group R-3m (No. 166), 36 atoms in the conventional cell
Cell: a = 5.154 Å, c = 18.714 Å
Ta ×3 at 0.6667 0.3333 0.3333
Ta ×6 at 0.0000 0.0000 0.2188
Co ×9 at 0.5000 0.0000 0.0000
Co ×18 at 0.4913 0.5087 0.2231
Volume 47.8 Å³ per formula unit, formation energy -0.230 eV/atom
Same arrangement of atoms: HfNi3